## Crystal structures (calculated, ±5 kJ/mol per atom)

Nb2CrMn
Space group Pm (No. 6), 4 atoms in the conventional cell
Cell: a = 2.735 Å, b = 4.340 Å, c = 5.074 Å, β = 100.44 °
Mn ×1; neighbours 8 Nb at 2.59–3.16 Å, 4 Cr at 2.66–3.10 Å, 2 Mn at 2.73 Å
Nb ×1; neighbours 4 Cr at 2.60–3.16 Å, 4 Mn at 2.63–3.08 Å, 6 Nb at 2.73–3.13 Å
Nb ×1; neighbours 4 Mn at 2.59–3.16 Å, 4 Cr at 2.63–3.08 Å, 6 Nb at 2.73–3.13 Å
Cr ×1; neighbours 8 Nb at 2.60–3.16 Å, 4 Mn at 2.66–3.10 Å, 2 Cr at 2.73 Å
Volume 59.2 Å³ per formula unit, formation energy 32 kJ/mol

Mn3Cr2NbP6O24
Space group P1 (No. 1), 36 atoms in the conventional cell
Cell: a = 8.264 Å, b = 8.301 Å, c = 8.353 Å, α = 62.35 °, β = 62.81 °, γ = 62.65 °
Mn ×1; neighbours 6 O at 1.86–2.18 Å
Mn ×1; neighbours 6 O at 2.03–2.27 Å
Mn ×1; neighbours 6 O at 2.02–2.26 Å
Nb ×1; neighbours 6 O at 1.87–2.07 Å
Cr ×1; neighbours 6 O at 1.98–2.12 Å
Cr ×1; neighbours 6 O at 1.99–2.03 Å
P ×1; neighbours 4 O at 1.48–1.59 Å
P ×1; neighbours 4 O at 1.49–1.62 Å
P ×1; neighbours 4 O at 1.49–1.61 Å
P ×1; neighbours 4 O at 1.48–1.61 Å
P ×1; neighbours 4 O at 1.48–1.60 Å
P ×1; neighbours 4 O at 1.48–1.58 Å
O ×1; neighbours 1 P at 1.48 Å, 1 Mn at 2.03 Å
O ×1; neighbours 1 P at 1.49 Å, 1 Mn at 2.03 Å
O ×1; neighbours 1 P at 1.54 Å, 1 Cr at 1.98 Å, 1 Mn at 2.18 Å
O ×1; neighbours 1 P at 1.49 Å, 1 Mn at 2.03 Å
O ×1; neighbours 1 P at 1.60 Å, 1 Nb at 1.87 Å
O ×1; neighbours 1 P at 1.52 Å, 1 Cr at 2.01 Å, 1 Mn at 2.26 Å
O ×1; neighbours 1 P at 1.56 Å, 1 Mn at 1.99 Å, 1 Cr at 2.07 Å
O ×1; neighbours 1 P at 1.52 Å, 1 Cr at 2.03 Å, 1 Mn at 2.27 Å
O ×1; neighbours 1 P at 1.50 Å, 1 Mn at 1.98 Å
O ×1; neighbours 1 P at 1.52 Å, 1 Cr at 2.00 Å, 1 Mn at 2.27 Å
O ×1; neighbours 1 P at 1.62 Å, 1 Nb at 2.06 Å, 1 Cr at 2.07 Å
O ×1; neighbours 1 P at 1.52 Å, 1 Mn at 1.86 Å
O ×1; neighbours 1 P at 1.58 Å, 1 Nb at 1.87 Å
O ×1; neighbours 1 P at 1.56 Å, 1 Mn at 1.99 Å, 1 Cr at 2.07 Å
O ×1; neighbours 1 P at 1.54 Å, 1 Cr at 1.99 Å, 1 Mn at 2.18 Å
O ×1; neighbours 1 P at 1.59 Å, 1 Nb at 1.88 Å
O ×1; neighbours 1 P at 1.54 Å, 1 Cr at 2.02 Å, 1 Mn at 2.24 Å
O ×1; neighbours 1 P at 1.61 Å, 1 Nb at 2.07 Å, 1 Cr at 2.11 Å
O ×1; neighbours 1 P at 1.54 Å, 1 Cr at 2.00 Å, 1 Mn at 2.26 Å
O ×1; neighbours 1 P at 1.52 Å, 1 Mn at 1.87 Å
O ×1; neighbours 1 P at 1.48 Å, 1 Mn at 2.05 Å
O ×1; neighbours 1 P at 1.61 Å, 1 Nb at 2.07 Å, 1 Cr at 2.12 Å
O ×1; neighbours 1 P at 1.48 Å, 1 Mn at 2.05 Å
O ×1; neighbours 1 P at 1.48 Å, 1 Mn at 2.02 Å
Volume 428.7 Å³ per formula unit, formation energy -8364 kJ/mol

Nd2MnCrO6
Space group P-1 (No. 2), 20 atoms in the conventional cell
Cell: a = 5.441 Å, b = 5.623 Å, c = 7.546 Å, α = 89.63 °, β = 89.58 °, γ = 87.07 °
Nd ×2; neighbours 10 O at 2.33–3.33 Å
Nd ×2; neighbours 10 O at 2.34–3.30 Å
Mn ×1; neighbours 6 O at 1.92–2.16 Å
Mn ×1; neighbours 6 O at 1.93–2.17 Å
Cr ×1; neighbours 6 O at 1.97–2.00 Å
Cr ×1; neighbours 6 O at 1.98 Å
O ×2; neighbours 1 Mn at 1.96 Å, 1 Cr at 1.99 Å, 3 Nd at 2.37–2.70 Å
O ×2; neighbours 1 Cr at 1.97 Å, 1 Mn at 2.17 Å, 3 Nd at 2.33–2.63 Å
O ×2; neighbours 1 Mn at 1.95 Å, 1 Cr at 2.00 Å, 3 Nd at 2.38–2.66 Å
O ×2; neighbours 1 Cr at 1.98 Å, 1 Mn at 2.16 Å, 3 Nd at 2.34–2.62 Å
O ×2; neighbours 1 Mn at 1.93 Å, 1 Cr at 1.98 Å, 4 Nd at 2.34–3.33 Å
O ×2; neighbours 1 Mn at 1.92 Å, 1 Cr at 1.98 Å, 4 Nd at 2.35–3.30 Å
Volume 115.3 Å³ per formula unit, formation energy -2959 kJ/mol